# Crystal structures (calculated, ±0.07 eV/atom)

Al7Te10
Space group R32 (No. 155), 102 atoms in the conventional cell
Cell: a = 14.350 Å, c = 17.873 Å
Al ×18 at 0.4480 0.8609 0.4366
Al ×18 at 0.0818 0.7442 0.0843
Al ×6 at 0.3333 0.6667 0.2385
Te ×18 at 0.6984 0.8981 0.2277
Te ×18 at 0.3889 0.8589 0.2957
Te ×9 at 0.9209 0.2543 0.1667
Te ×9 at 0.1725 0.1725 0.0000
Te ×6 at 0.3333 0.6667 0.4964
Volume 531.2 Å³ per formula unit, formation energy -0.564 eV/atom

Al2Te5
Space group C2/m (No. 12), 14 atoms in the conventional cell
Cell: a = 13.514 Å, b = 4.123 Å, c = 9.764 Å, β = 126.79 °
Al ×4 at 0.8744 0.5000 0.0988
Te ×4 at 0.0934 0.5000 0.3788
Te ×2 at 0.0000 0.0000 0.5000
Te ×4 at 0.1825 0.0000 0.1098
Volume 217.8 Å³ per formula unit, formation energy -0.410 eV/atom

Th4Al
Space group Fd-3m (No. 227), 40 atoms in the conventional cell, origin choice 2
Cell: a = 11.241 Å
Th ×32 at 0.7684 0.7684 0.7684
Al ×8 at 0.3750 0.8750 0.8750
Volume 177.6 Å³ per formula unit, formation energy 0.711 eV/atom

# T3Al, T = Sc, Co, Ni and Cu, space group P6_3/mmc (No. 194) (±5 kJ/mol per atom)

compound,a (Å),c (Å),shortest distance from T (Å),formation energy from the elements (kJ/mol)
Sc3Al,6.315,5.026,3.08,-106
Co3Al,5.047,4.112,2.50,-71
Ni3Al,5.036,4.055,2.48,-161
Cu3Al,5.179,4.214,2.57,-72

# Crystal structures (±1.2 kcal/mol per atom)

Rb3Al
Space group I4/mmm (No. 139), 8 atoms in the conventional cell
Cell: a = 6.283 Å, c = 10.471 Å
Rb ×4 at 0.0000 0.5000 0.2500; neighbours 4 Al at 4.09 Å, 10 Rb at 4.09–5.24 Å
Rb ×2 at 0.5000 0.5000 0.0000; neighbours 8 Rb at 4.09 Å
Al ×2 at 0.5000 0.5000 0.5000; neighbours 8 Rb at 4.09 Å
Volume 206.7 Å³ per formula unit, formation energy 31 kcal/mol

---

Rb3Al
Space group Fm-3m (No. 225), 16 atoms in the conventional cell
Cell: a = 9.388 Å
Rb ×8 at 0.7500 0.2500 0.2500; neighbours 4 Al at 4.07 Å, 10 Rb at 4.07–4.69 Å
Rb ×4 at 0.0000 0.0000 0.0000; neighbours 8 Rb at 4.07 Å
Al ×4 at 0.0000 0.0000 0.5000; neighbours 8 Rb at 4.07 Å
Volume 206.8 Å³ per formula unit, formation energy 31 kcal/mol
Same arrangement of atoms: Rb3Sn, K3Re, Na3B, Rb3Dy

---

Rb4Al2S5
Space group Pna2_1 (No. 33), 44 atoms in the conventional cell
Cell: a = 11.427 Å, b = 11.419 Å, c = 9.541 Å
Rb ×4 at 0.5194 0.6095 0.7677; neighbours 6 S at 3.24–3.54 Å
Rb ×4 at 0.5537 0.0775 0.2864; neighbours 7 S at 3.22–4.18 Å
Rb ×4 at 0.7543 0.0736 0.6339; neighbours 7 S at 3.30–4.22 Å
Rb ×4 at 0.7567 0.3889 0.5255; neighbours 6 S at 3.13–3.34 Å
Al ×4 at 0.5403 0.2803 0.8176; neighbours 4 S at 2.20–2.32 Å
Al ×4 at 0.7504 0.2370 0.9998; neighbours 4 S at 2.19–2.30 Å
S ×4 at 0.5084 0.2453 0.5939; neighbours 1 Al at 2.20 Å, 7 Rb at 3.32–4.18 Å
S ×4 at 0.5898 0.1237 0.9495; neighbours 2 Al at 2.26–2.30 Å, 4 Rb at 3.22–3.59 Å
S ×4 at 0.7084 0.3894 0.8562; neighbours 2 Al at 2.27–2.32 Å, 5 Rb at 3.20–4.22 Å
S ×4 at 0.7376 0.7871 0.7210; neighbours 1 Al at 2.19 Å, 6 Rb at 3.13–3.72 Å
S ×4 at 0.8987 0.1182 0.9288; neighbours 2 Al at 2.26–2.27 Å, 4 Rb at 3.30–3.37 Å
Volume 311.3 Å³ per formula unit, formation energy -389 kcal/mol

---

Rb6AlSb3
Space group P2_1/m (No. 11), 20 atoms in the conventional cell
Cell: a = 10.556 Å, b = 6.177 Å, c = 12.239 Å, β = 100.74 °
Rb ×2 at 0.3802 0.2500 0.8283; neighbours 9 Rb at 3.70–5.44 Å, 2 Al at 3.73 Å, 5 Sb at 3.78–3.96 Å
Rb ×2 at 0.3662 0.2500 0.4792; neighbours 4 Sb at 3.63–3.73 Å, 10 Rb at 3.83–5.24 Å
Rb ×2 at 0.0534 0.2500 0.9539; neighbours 8 Rb at 3.54–5.19 Å, 6 Sb at 3.80–4.19 Å, 2 Al at 4.10 Å
Rb ×2 at 0.0421 0.2500 0.5771; neighbours 10 Rb at 3.64–5.49 Å, 6 Sb at 3.81–4.24 Å, 2 Al at 4.06 Å
Rb ×2 at 0.7507 0.2500 0.7166; neighbours 4 Sb at 3.60–4.08 Å, 12 Rb at 3.79–5.49 Å
Rb ×2 at 0.4062 0.2500 0.1339; neighbours 5 Sb at 3.66–4.19 Å, 9 Rb at 3.70–5.16 Å
Al ×2 at 0.8214 0.2500 0.2198; neighbours 3 Sb at 2.60–2.67 Å, 6 Rb at 3.73–4.10 Å
Sb ×2 at 0.0716 0.2500 0.2719; neighbours 1 Al at 2.60 Å, 10 Rb at 3.60–4.19 Å
Sb ×2 at 0.7110 0.2500 0.0105; neighbours 1 Al at 2.61 Å, 10 Rb at 3.66–3.94 Å
Sb ×2 at 0.6773 0.2500 0.3769; neighbours 1 Al at 2.67 Å, 10 Rb at 3.63–4.24 Å
Volume 392.0 Å³ per formula unit, formation energy -120 kcal/mol

---

ReAl
Space group P4/nmm (No. 129), 4 atoms in the conventional cell, origin choice 2
Cell: a = 3.075 Å, c = 5.952 Å
Al ×2 at 0.7500 0.7500 0.3713; neighbours 6 Re at 2.59–3.01 Å, 4 Al at 2.66 Å
Re ×2 at 0.7500 0.7500 0.8650; neighbours 6 Al at 2.59–3.01 Å, 8 Re at 2.70–3.07 Å
Volume 28.1 Å³ per formula unit, formation energy -13 kcal/mol
Same arrangement of atoms: HfAu

---

ReAlSi
Space group I4mm (No. 107), 6 atoms in the conventional cell
Cell: a = 3.169 Å, c = 8.010 Å
Al ×2 at 0.5000 0.5000 0.1666; neighbours 5 Si at 2.61–2.64 Å, 5 Re at 2.61–2.64 Å
Re ×2 at 0.5000 0.5000 0.4927; neighbours 5 Si at 2.55–2.79 Å, 5 Al at 2.61–2.64 Å, 4 Re at 3.17 Å
Si ×2 at 0.0000 0.0000 0.3406; neighbours 5 Re at 2.55–2.79 Å, 5 Al at 2.61–2.64 Å
Volume 40.2 Å³ per formula unit, formation energy -31 kcal/mol
Same arrangement of atoms: ReAlGe, ReGaAs

---

TaRe2Al
Space group Imm2 (No. 44), 8 atoms in the conventional cell
Cell: a = 3.145 Å, b = 4.323 Å, c = 8.919 Å
Ta ×2 at 0.0000 0.0000 0.1176; neighbours 8 Re at 2.68–3.12 Å, 4 Al at 2.84–3.01 Å, 2 Ta at 3.14 Å
Al ×2 at 0.5000 0.0000 0.3821; neighbours 8 Re at 2.67–3.12 Å, 4 Ta at 2.84–3.01 Å
Re ×2 at 0.5000 0.5000 0.1299; neighbours 6 Re at 2.66–3.17 Å, 4 Ta at 2.68 Å, 4 Al at 2.71–3.12 Å
Re ×2 at 0.0000 0.5000 0.3704; neighbours 6 Re at 2.66–3.17 Å, 4 Al at 2.67 Å, 4 Ta at 2.71–3.12 Å
Volume 60.6 Å³ per formula unit, formation energy -22 kcal/mol

---

Ta2ReAl
Space group I4/mmm (No. 139), 8 atoms in the conventional cell
Cell: a = 4.178 Å, c = 7.475 Å
Ta ×4 at 0.5000 0.0000 0.2500; neighbours 4 Al at 2.80 Å, 4 Re at 2.80 Å, 10 Ta at 2.95–4.18 Å
Al ×2 at 0.0000 0.0000 0.5000; neighbours 8 Ta at 2.80 Å, 4 Re at 2.95 Å
Re ×2 at 0.5000 0.5000 0.5000; neighbours 8 Ta at 2.80 Å, 4 Al at 2.95 Å
Volume 65.2 Å³ per formula unit, formation energy -14 kcal/mol

# RAl4, R = Ca, Sr and Ba, space group I4/mmm (No. 139) (±5 kJ/mol per atom)

compound: CaAl4, SrAl4, BaAl4
a (Å): 4.328, 4.434, 4.541
c (Å): 11.193, 11.175, 11.237
volume per formula unit (Å³): 104.8, 109.8, 115.8
R–Al distance (Å): 3.31, 3.39, 3.48
formation energy (kJ/mol): -96, -127, -150